# Crystal structures (computed, ±0.05 eV/atom)

Mn5B2P
Space group I4/mcm (No. 140), 32 atoms in the conventional cell
Cell: a = 5.540 Å, c = 10.389 Å
Mn ×16; neighbours 3 B at 2.17–2.22 Å, 2 P at 2.35 Å, 11 Mn at 2.52–2.95 Å
Mn ×4; neighbours 4 B at 2.22 Å, 8 Mn at 2.52 Å, 2 P at 2.60 Å
B ×8; neighbours 1 B at 1.84 Å, 8 Mn at 2.17–2.22 Å
P ×4; neighbours 10 Mn at 2.35–2.60 Å
Volume 79.7 Å³ per formula unit, formation energy -0.446 eV/atom

PrMnB4
Space group Pbam (No. 55), 24 atoms in the conventional cell
Cell: a = 6.004 Å, b = 11.620 Å, c = 3.503 Å
Pr ×4; neighbours 14 B at 2.66–2.77 Å, 4 Mn at 3.09–3.11 Å, 5 Pr at 3.50–3.81 Å
Mn ×4; neighbours 10 B at 2.28–2.32 Å, 3 Mn at 2.46–3.50 Å, 4 Pr at 3.09–3.11 Å
B ×4; neighbours 3 B at 1.80–1.92 Å, 2 Mn at 2.28 Å, 4 Pr at 2.75–2.77 Å
B ×4; neighbours 3 B at 1.74–1.86 Å, 2 Mn at 2.31 Å, 4 Pr at 2.74–2.76 Å
B ×4; neighbours 3 B at 1.70–1.74 Å, 4 Mn at 2.30 Å, 2 Pr at 2.66 Å
B ×4; neighbours 3 B at 1.74–1.92 Å, 2 Mn at 2.32 Å, 4 Pr at 2.71–2.77 Å
Volume 61.1 Å³ per formula unit, formation energy -0.568 eV/atom

MnRh18Zn10B8
Space group P4/mbm (No. 127), 74 atoms in the conventional cell
Cell: a = 17.670 Å, c = 2.860 Å
Mn ×2; neighbours 8 Rh at 2.58 Å, 2 Mn at 2.86 Å, 4 Zn at 3.35 Å
Zn ×4; neighbours 4 Zn at 2.55–2.93 Å, 2 B at 2.57 Å, 8 Rh at 2.62–2.79 Å
Zn ×8; neighbours 10 Rh at 2.72–2.85 Å, 2 Zn at 2.86 Å, 1 Mn at 3.35 Å
Zn ×4; neighbours 8 Rh at 2.64–2.69 Å, 3 Zn at 2.86–3.04 Å
Zn ×4; neighbours 8 Rh at 2.55 Å, 4 Zn at 2.86–3.04 Å
B ×8; neighbours 6 Rh at 2.11–2.19 Å, 1 Zn at 2.57 Å
B ×8; neighbours 6 Rh at 2.11–2.21 Å
Rh ×8; neighbours 4 B at 2.17–2.21 Å, 4 Zn at 2.64–2.85 Å, 6 Rh at 2.70–2.86 Å
Rh ×8; neighbours 2 B at 2.11 Å, 6 Zn at 2.56–2.84 Å, 6 Rh at 2.70–3.18 Å
Rh ×8; neighbours 2 B at 2.11 Å, 6 Zn at 2.55–2.72 Å, 6 Rh at 2.76–3.17 Å
Rh ×8; neighbours 2 B at 2.12 Å, 2 Mn at 2.58 Å, 4 Zn at 2.74–2.82 Å, 6 Rh at 2.76–3.04 Å
Rh ×4; neighbours 4 B at 2.19 Å, 4 Zn at 2.79 Å, 6 Rh at 2.82–2.86 Å
Volume 446.4 Å³ per formula unit, formation energy -0.437 eV/atom

Ti8Mn3Ru18B8
Space group Cmmm (No. 65), 148 atoms in the conventional cell
Cell: a = 24.686 Å, b = 24.754 Å, c = 2.966 Å
Ti ×4; neighbours 10 Ru at 2.66–3.20 Å, 4 B at 2.67–2.85 Å, 3 Ti at 2.97–3.25 Å
Ti ×4; neighbours 10 Ru at 2.65–3.20 Å, 4 B at 2.67–2.86 Å, 2 Ti at 2.97 Å, 1 Mn at 3.23 Å
Ti ×8; neighbours 3 B at 2.61–2.89 Å, 10 Ru at 2.75–2.88 Å, 3 Ti at 2.97–3.32 Å, 1 Mn at 3.44 Å
Ti ×8; neighbours 3 B at 2.63–2.88 Å, 10 Ru at 2.78–2.87 Å, 4 Ti at 2.97–3.41 Å
Ti ×4; neighbours 8 Ru at 2.54–2.57 Å, 5 Ti at 2.97–3.41 Å, 1 Mn at 3.01 Å
Ti ×4; neighbours 8 Ru at 2.56–2.58 Å, 6 Ti at 2.97–3.34 Å
Mn ×4; neighbours 4 Mn at 2.51–2.97 Å, 2 B at 2.51 Å, 8 Ru at 2.60–2.82 Å
Mn ×4; neighbours 3 Mn at 2.48–2.97 Å, 2 B at 2.52 Å, 8 Ru at 2.60–2.82 Å, 1 Ti at 3.01 Å
Mn ×4; neighbours 8 Ru at 2.52–2.54 Å, 3 Mn at 2.97 Å, 3 Ti at 3.23–3.44 Å
B ×8; neighbours 6 Ru at 2.15–2.21 Å, 3 Ti at 2.63–2.74 Å
B ×8; neighbours 6 Ru at 2.14–2.20 Å, 3 Ti at 2.61–2.77 Å
B ×8; neighbours 6 Ru at 2.17–2.21 Å, 1 Mn at 2.51 Å, 2 Ti at 2.85–2.89 Å
B ×8; neighbours 6 Ru at 2.16–2.21 Å, 1 Mn at 2.52 Å, 2 Ti at 2.86–2.88 Å
Ru ×4; neighbours 4 B at 2.21 Å, 4 Mn at 2.82 Å, 6 Ru at 2.85–2.97 Å, 2 Ti at 3.20 Å
Ru ×4; neighbours 4 B at 2.21 Å, 4 Mn at 2.82 Å, 6 Ru at 2.83–2.97 Å, 2 Ti at 3.20 Å
Ru ×8; neighbours 2 B at 2.15 Å, 6 Ti at 2.56–2.82 Å, 6 Ru at 2.75–2.98 Å
Ru ×8; neighbours 2 B at 2.14 Å, 6 Ti at 2.58–2.84 Å, 6 Ru at 2.73–2.98 Å
Ru ×8; neighbours 2 B at 2.17 Å, 4 Mn at 2.54–2.60 Å, 6 Ru at 2.65–2.97 Å, 2 Ti at 2.88 Å
Ru ×8; neighbours 2 B at 2.16 Å, 4 Ti at 2.57–2.87 Å, 2 Mn at 2.60 Å, 6 Ru at 2.66–2.99 Å
Ru ×8; neighbours 4 B at 2.18–2.21 Å, 6 Ru at 2.65–2.97 Å, 4 Ti at 2.66–2.76 Å
Ru ×8; neighbours 4 B at 2.19 Å, 4 Ti at 2.65–2.79 Å, 6 Ru at 2.66–2.97 Å
Ru ×8; neighbours 2 B at 2.16 Å, 6 Ti at 2.54–2.79 Å, 6 Ru at 2.73–2.99 Å
Ru ×8; neighbours 2 B at 2.17 Å, 2 Mn at 2.52 Å, 6 Ru at 2.73–2.97 Å, 4 Ti at 2.79 Å
Volume 453.1 Å³ per formula unit, formation energy -0.518 eV/atom